## Crystal structures (computed, machine-learned potential, ±0.05 eV/atom)

Cr2Zr2F3
Space group P1 (No. 1), 14 atoms in the conventional cell
Cell: a = 5.731 Å, b = 5.993 Å, c = 6.352 Å, α = 92.59 °, β = 103.83 °, γ = 93.49 °
Zr ×1 at 0.1623 0.1650 0.9855
Zr ×1 at 0.4676 0.1570 0.5933
Zr ×1 at 0.3437 0.7071 0.2610
Zr ×1 at 0.2432 0.6836 0.7696
Cr ×1 at 0.8957 0.9258 0.4476
Cr ×1 at 0.6155 0.9996 0.0074
Cr ×1 at 0.7602 0.7879 0.7987
Cr ×1 at 0.6740 0.4989 0.0149
F ×1 at 0.2927 0.3380 0.3102
F ×1 at 0.6595 0.5589 0.3195
F ×1 at 0.7758 0.2119 0.4958
F ×1 at 0.0650 0.6439 0.4210
F ×1 at 0.1779 0.3220 0.6836
F ×1 at 0.8669 0.2443 0.1360
Volume 105.5 Å³ per formula unit, formation energy -1.458 eV/atom

K6BiH3Cl8F4
Space group P6_3/mmc (No. 194), 44 atoms in the conventional cell
Cell: a = 9.025 Å, c = 14.287 Å
K ×6 at 0.5000 0.0000 0.0000
K ×6 at 0.3566 0.1783 0.7500
Bi ×2 at 0.0000 0.0000 0.0000
H ×6 at 0.8446 0.4223 0.2500
Cl ×12 at 0.8583 0.7165 0.3919
Cl ×4 at 0.6667 0.3333 0.6076
F ×2 at 0.6667 0.3333 0.2500
F ×6 at 0.9701 0.4850 0.2500
Volume 503.9 Å³ per formula unit, formation energy -2.002 eV/atom

Ni3La4FeO12
Space group P-1 (No. 2), 20 atoms in the conventional cell
Cell: a = 5.388 Å, b = 5.389 Å, c = 9.426 Å, α = 90.94 °, β = 106.13 °, γ = 119.00 °
La ×2 at 0.7455 0.3727 0.1201
La ×2 at 0.7538 0.8787 0.6306
Fe ×1 at 0.0000 0.5000 0.5000
Ni ×1 at 0.0000 0.0000 0.0000
Ni ×2 at 0.4980 0.7478 0.2504
O ×2 at 0.3062 0.9267 0.1279
O ×2 at 0.3058 0.4272 0.6257
O ×2 at 0.7459 0.0928 0.4013
O ×2 at 0.7473 0.5958 0.8985
O ×2 at 0.1956 0.5971 0.3463
O ×2 at 0.2049 0.1057 0.8481
Volume 226.2 Å³ per formula unit, formation energy -2.571 eV/atom

Al2S3
Space group P1 (No. 1), 30 atoms in the conventional cell
Cell: a = 6.212 Å, b = 6.387 Å, c = 19.119 Å, α = 95.27 °, β = 93.94 °, γ = 112.22 °
Al ×1 at 0.1240 0.3115 0.7864
Al ×1 at 0.0729 0.6850 0.2535
Al ×1 at 0.1956 0.2635 0.6263
Al ×1 at 0.3298 0.9039 0.9044
Al ×1 at 0.8256 0.0487 0.5485
Al ×1 at 0.7175 0.4740 0.8830
Al ×1 at 0.9463 0.8438 0.4215
Al ×1 at 0.5925 0.0989 0.3479
Al ×1 at 0.9511 0.4965 0.0051
Al ×1 at 0.6755 0.8999 0.0182
Al ×1 at 0.4350 0.9170 0.7038
Al ×1 at 0.6086 0.8442 0.2421
S ×1 at 0.4257 0.3500 0.3421
S ×1 at 0.2466 0.8125 0.3660
S ×1 at 0.0566 0.6461 0.8291
S ×1 at 0.2875 0.8482 0.0197
S ×1 at 0.7204 0.1922 0.7752
S ×1 at 0.7203 0.6067 0.3177
S ×1 at 0.9570 0.2187 0.0640
S ×1 at 0.8590 0.7093 0.5178
S ×1 at 0.3932 0.5517 0.7154
S ×1 at 0.3214 0.2581 0.8887
S ×1 at 0.8909 0.1750 0.4324
S ×1 at 0.4542 0.2071 0.5530
S ×1 at 0.2857 0.5726 0.1876
S ×1 at 0.9248 0.8846 0.1793
S ×1 at 0.1137 0.9986 0.7054
S ×1 at 0.6744 0.8453 0.9007
S ×1 at 0.4518 0.8963 0.5820
S ×1 at 0.7425 0.6442 0.0875
Volume 115.8 Å³ per formula unit, formation energy -0.857 eV/atom

CsAs2Se3
Space group Pnma (No. 62), 48 atoms in the conventional cell
Cell: a = 14.664 Å, b = 7.396 Å, c = 13.223 Å
Cs ×4 at 0.5928 0.7500 0.9107
Cs ×4 at 0.4186 0.7500 0.5956
As ×8 at 0.2433 0.9196 0.2261
As ×4 at 0.9846 0.2500 0.7219
As ×4 at 0.7112 0.7500 0.5662
Se ×4 at 0.6070 0.7500 0.4301
Se ×8 at 0.6394 0.4921 0.6470
Se ×8 at 0.6157 0.5112 0.1619
Se ×4 at 0.4059 0.7500 0.0924
Volume 179.3 Å³ per formula unit, formation energy -0.555 eV/atom

FeCP2O8
Space group P-1 (No. 2), 48 atoms in the conventional cell
Cell: a = 7.518 Å, b = 8.724 Å, c = 9.664 Å, α = 84.52 °, β = 79.57 °, γ = 81.70 °
Fe ×2 at 0.5316 0.7328 0.6060
Fe ×2 at 0.9962 0.7408 0.0803
P ×2 at 0.6658 0.0607 0.6293
P ×2 at 0.2459 0.9405 0.8422
P ×2 at 0.2644 0.4527 0.6590
P ×2 at 0.8457 0.5953 0.8125
C ×2 at 0.4193 0.0579 0.8733
C ×2 at 0.9541 0.3861 0.3508
O ×2 at 0.5911 0.4499 0.3328
O ×2 at 0.3213 0.8631 0.7074
O ×2 at 0.9309 0.6652 0.9163
O ×2 at 0.2053 0.8265 0.9682
O ×2 at 0.0872 0.0688 0.8323
O ×2 at 0.3830 0.1450 0.9652
O ×2 at 0.0403 0.7080 0.5559
O ×2 at 0.2054 0.3567 0.7907
O ×2 at 0.7316 0.6122 0.4797
O ×2 at 0.5811 0.2133 0.5712
O ×2 at 0.1551 0.5780 0.1664
O ×2 at 0.5903 0.0428 0.7934
O ×2 at 0.6577 0.9191 0.5546
O ×2 at 0.3159 0.3145 0.2387
O ×2 at 0.4610 0.4695 0.9630
O ×2 at 0.1245 0.9589 0.3758
Volume 153.8 Å³ per formula unit, formation energy -1.604 eV/atom

---

## Crystal structures (±0.05 eV per atom)

### DySeClO3
Space group Pnma (No. 62), 24 atoms in the conventional cell
Cell: a = 7.191 Å, b = 6.942 Å, c = 8.788 Å
Dy ×4 at 0.8919 0.2500 0.9604; neighbours 5 O at 2.21–2.38 Å, 2 Cl at 2.71–2.73 Å
Se ×4 at 0.7898 0.2500 0.3671; neighbours 3 O at 1.66–1.71 Å
Cl ×4 at 0.9452 0.7500 0.3179; neighbours 2 Dy at 2.71–2.73 Å
O ×8 at 0.1429 0.4263 0.0680; neighbours 1 Se at 1.71 Å, 2 Dy at 2.28–2.38 Å
O ×4 at 0.2453 0.2500 0.3188; neighbours 1 Se at 1.66 Å, 1 Dy at 2.21 Å
Volume 109.7 Å³ per formula unit, formation energy -13.73 eV per formula unit

### TiBC
Space group P6_3/mmc (No. 194), 6 atoms in the conventional cell
Cell: a = 2.811 Å, c = 7.082 Å
Ti ×2 at 0.0000 0.0000 0.0000; neighbours 6 B at 2.40 Å, 6 C at 2.40 Å, 8 Ti at 2.81–3.54 Å
B ×2 at 0.6667 0.3333 0.2500; neighbours 3 C at 1.62 Å, 6 Ti at 2.40 Å
C ×2 at 0.6667 0.3333 0.7500; neighbours 3 B at 1.62 Å, 6 Ti at 2.40 Å
Volume 24.2 Å³ per formula unit, formation energy -1.62 eV per formula unit

### SrCaPrSbO6
Space group P1 (No. 1), 40 atoms in the conventional cell
Cell: a = 8.275 Å, b = 8.301 Å, c = 8.343 Å, α = 89.29 °, β = 89.34 °, γ = 89.42 °
Sr ×1 at 0.4579 0.5041 0.0008; neighbours 8 O at 2.44–3.33 Å
Sr ×1 at 0.0165 0.5073 0.4922; neighbours 11 O at 2.58–3.32 Å
Sr ×1 at 0.5156 0.9976 0.5008; neighbours 9 O at 2.45–3.36 Å
Sr ×1 at 0.9833 0.4886 0.0023; neighbours 8 O at 2.48–3.37 Å
Ca ×1 at 0.0517 0.9963 0.5021; neighbours 7 O at 2.35–3.06 Å
Ca ×1 at 0.5035 0.0509 0.0075; neighbours 8 O at 2.43–3.11 Å
Ca ×1 at 0.9923 0.9954 0.9504; neighbours 7 O at 2.48–2.90 Å
Ca ×1 at 0.5053 0.5220 0.4835; neighbours 7 O at 2.41–3.08 Å
Pr ×1 at 0.2467 0.7617 0.2389; neighbours 6 O at 2.28–2.36 Å
Pr ×1 at 0.7468 0.7438 0.7520; neighbours 6 O at 2.28–2.34 Å
Pr ×1 at 0.2518 0.2526 0.7450; neighbours 6 O at 2.31–2.40 Å
Pr ×1 at 0.7574 0.2446 0.2588; neighbours 6 O at 2.29–2.36 Å
Sb ×1 at 0.7491 0.2435 0.7536; neighbours 6 O at 1.96–2.01 Å
Sb ×1 at 0.2500 0.2524 0.2541; neighbours 6 O at 1.97–2.02 Å
Sb ×1 at 0.7510 0.7514 0.2503; neighbours 6 O at 1.97–2.00 Å
Sb ×1 at 0.2492 0.7499 0.7419; neighbours 6 O at 1.95–1.99 Å
O ×1 at 0.8120 0.2335 0.9854; neighbours 1 Sb at 2.01 Å, 1 Pr at 2.32 Å, 2 Ca at 2.48–2.98 Å, 1 Sr at 2.57 Å
O ×1 at 0.2080 0.1923 0.0246; neighbours 1 Sb at 2.02 Å, 1 Pr at 2.40 Å, 2 Ca at 2.52–2.70 Å, 2 Sr at 3.07–3.33 Å
O ×1 at 0.8182 0.7511 0.0221; neighbours 1 Sb at 1.98 Å, 1 Pr at 2.34 Å, 1 Ca at 2.56 Å, 1 Sr at 2.57 Å
O ×1 at 0.2289 0.8097 0.9702; neighbours 1 Sb at 1.98 Å, 1 Pr at 2.28 Å, 2 Ca at 2.48–3.07 Å, 2 Sr at 3.16–3.37 Å
O ×1 at 0.9784 0.1789 0.7059; neighbours 1 Sb at 2.00 Å, 2 Ca at 2.36–2.53 Å, 1 Pr at 2.38 Å, 1 Sr at 3.25 Å
O ×1 at 0.0177 0.8010 0.7102; neighbours 1 Sb at 1.98 Å, 1 Pr at 2.32 Å, 2 Ca at 2.38–2.59 Å, 1 Sr at 3.06 Å
O ×1 at 0.0243 0.2263 0.3261; neighbours 1 Sb at 1.97 Å, 1 Pr at 2.29 Å, 1 Ca at 2.40 Å, 1 Sr at 2.73 Å
O ×1 at 0.9757 0.8064 0.3107; neighbours 1 Sb at 1.99 Å, 1 Pr at 2.34 Å, 1 Ca at 2.35 Å, 1 Sr at 2.91 Å
O ×1 at 0.6910 0.0132 0.7772; neighbours 1 Sb at 1.98 Å, 1 Pr at 2.29 Å, 2 Ca at 2.48–2.90 Å, 1 Sr at 2.74 Å
O ×1 at 0.6783 0.9777 0.2301; neighbours 1 Sb at 1.97 Å, 1 Pr at 2.33 Å, 1 Ca at 2.43 Å, 1 Sr at 2.62 Å
O ×1 at 0.2881 0.9816 0.6907; neighbours 1 Sb at 1.99 Å, 1 Pr at 2.32 Å, 1 Sr at 2.45 Å, 1 Ca at 2.53 Å
O ×1 at 0.2867 0.0238 0.3128; neighbours 1 Sb at 1.98 Å, 1 Pr at 2.30 Å, 1 Sr at 2.48 Å, 2 Ca at 2.50–3.11 Å
O ×1 at 0.6821 0.2528 0.5277; neighbours 1 Sb at 1.97 Å, 1 Pr at 2.32 Å, 1 Sr at 2.55 Å, 1 Ca at 2.68 Å
O ×1 at 0.2981 0.3206 0.4786; neighbours 1 Sb at 2.01 Å, 1 Pr at 2.32 Å, 1 Ca at 2.41 Å, 2 Sr at 2.79–3.22 Å
O ×1 at 0.6925 0.7458 0.4820; neighbours 1 Sb at 1.99 Å, 1 Pr at 2.30 Å, 1 Ca at 2.43 Å, 2 Sr at 2.55–3.32 Å
O ×1 at 0.2711 0.6969 0.5109; neighbours 1 Sb at 1.99 Å, 1 Pr at 2.34 Å, 2 Ca at 2.42–3.06 Å, 2 Sr at 2.65–3.23 Å
O ×1 at 0.5195 0.2814 0.8218; neighbours 1 Sb at 2.00 Å, 1 Pr at 2.33 Å, 1 Sr at 2.44 Å, 1 Ca at 2.45 Å
O ×1 at 0.4772 0.6911 0.7642; neighbours 1 Sb at 1.95 Å, 1 Pr at 2.28 Å, 2 Sr at 2.50–3.36 Å, 1 Ca at 2.75 Å
O ×1 at 0.4813 0.2736 0.1950; neighbours 1 Sb at 1.98 Å, 1 Pr at 2.36 Å, 1 Ca at 2.44 Å, 1 Sr at 2.50 Å
O ×1 at 0.5212 0.6861 0.2181; neighbours 1 Sb at 2.00 Å, 1 Pr at 2.36 Å, 1 Sr at 2.44 Å, 1 Ca at 2.59 Å
O ×1 at 0.8082 0.4716 0.7436; neighbours 1 Sb at 1.96 Å, 1 Pr at 2.31 Å, 2 Sr at 2.62–2.71 Å
O ×1 at 0.8079 0.5180 0.2653; neighbours 1 Sb at 1.99 Å, 1 Pr at 2.31 Å, 2 Sr at 2.58–2.63 Å, 1 Ca at 3.08 Å
O ×1 at 0.1969 0.5210 0.7940; neighbours 1 Sb at 1.99 Å, 1 Pr at 2.31 Å, 3 Sr at 2.48–2.95 Å
O ×1 at 0.2086 0.4833 0.1986; neighbours 1 Sb at 1.99 Å, 1 Pr at 2.36 Å, 3 Sr at 2.50–2.91 Å
Volume 143.2 Å³ per formula unit, formation energy -29.07 eV per formula unit